# Polymorphs of Ag4MgTi2Si2O10 (computed, ±12 kJ/mol)

1) P1, 262.2 Å³ per formula unit, energy above the lowest 0.0 kJ/mol
   Mg: 4 O at 1.98–2.14 Å
   Ti: 5 O at 1.70–2.06 Å
   Si: 4 O at 1.62–1.65 Å
   Ag: 2 to 3 O at 2.29–2.74 Å, 0 to 1 Ag at 2.71 Å
   O: 0 to 1 Si at 1.62–1.65 Å, 0 to 1 Mg at 1.98–2.14 Å, 1 Ti at 1.70–2.06 Å, 0 to 2 Ag at 2.29–2.74 Å
2) P1, 241.6 Å³ per formula unit, energy above the lowest 7.2 kJ/mol
   Mg: 4 O at 2.04–2.17 Å
   Ti: 5 O at 1.69–2.19 Å
   Si: 4 O at 1.60–1.65 Å
   Ag: 3 O at 2.17–2.76 Å, 0 to 1 Ag at 2.56 Å
   O: 0 to 1 Si at 1.60–1.65 Å, 1 Ti at 1.69–2.19 Å, 0 to 2 Ag at 2.17–2.76 Å, 0 to 1 Mg at 2.04–2.17 Å
3) Cm, 298.2 Å³ per formula unit, energy above the lowest 80.1 kJ/mol
   Mg: 3 O at 1.92–1.97 Å
   Ti: 5 O at 1.68–2.04 Å
   Si: 4 O at 1.61–1.65 Å
   Ag: 2 to 3 O at 2.22–2.59 Å
   O: 0 to 1 Si at 1.61–1.65 Å, 1 Ti at 1.68–2.04 Å, 0 to 2 Ag at 2.22–2.59 Å, 0 to 1 Mg at 1.92–1.97 Å


# Polymorphs of Ag4Mn3O8 (±7 meV/atom)

1) R32, 173.9 Å³ per formula unit, energy above the lowest 8 meV/atom; a = 12.587 Å, c = 15.213 Å
   Mn: 6 O at 1.86–1.97 Å
   Ag: 3 to 6 O at 2.18–2.74 Å
   O: 2 to 3 Mn at 1.86–1.97 Å, 0 to 3 Ag at 2.18–2.74 Å

2) P3_121, 174.9 Å³ per formula unit, energy above the lowest 0 meV/atom; a = 12.537 Å, c = 15.416 Å
   Mn: 6 O at 1.86–1.98 Å
   Ag: 2 to 4 O at 2.14–2.75 Å
   O: 2 to 3 Mn at 1.86–1.98 Å, 1 to 2 Ag at 2.14–2.75 Å

3) P1, 173.9 Å³ per formula unit, energy above the lowest 7 meV/atom; a = 8.836 Å, b = 8.845 Å, c = 8.900 Å, α = 90.6 °, β = 90.6 °, γ = 90.2 °
   Mn: 6 O at 1.86–1.98 Å
   Ag: 3 to 5 O at 2.11–2.76 Å
   O: 2 to 3 Mn at 1.86–1.98 Å, 1 to 3 Ag at 2.11–2.76 Å


# Polymorphs of Ag5Au3S4 (±1.9 kcal/mol)

a) P1, 242.8 Å³ per formula unit, energy above the lowest 0.0 kcal/mol
   Ag: 3 to 4 S at 2.52–3.23 Å
   Au: 2 S at 2.30–2.33 Å
   S: 1 to 2 Au at 2.30–2.33 Å, 3 to 7 Ag at 2.52–3.23 Å

b) P1, 254.8 Å³ per formula unit, energy above the lowest 5.9 kcal/mol
   Ag: 2 to 4 S at 2.44–3.10 Å
   Au: 2 S at 2.30–2.32 Å
   S: 1 to 2 Au at 2.30–2.32 Å, 2 to 5 Ag at 2.44–3.10 Å


# Polymorphs of Ag6MgMo10O33 (±7 meV/atom)

1) P1, 673.8 Å³ per formula unit, energy above the lowest 0 meV/atom
   Mg: 5 O at 1.99–2.18 Å
   Ag: 4 to 5 O at 2.17–2.71 Å
   Mo: 6 O at 1.69–2.46 Å
   O: 1 to 4 Mo at 1.69–2.46 Å, 0 to 2 Ag at 2.17–2.71 Å, 0 to 1 Mg at 1.99–2.18 Å

2) P1, 697.8 Å³ per formula unit, energy above the lowest 14 meV/atom
   Mg: 5 O at 1.96–2.11 Å
   Ag: 4 to 6 O at 2.11–2.76 Å
   Mo: 4 to 6 O at 1.70–2.38 Å
   O: 1 to 3 Mo at 1.70–2.38 Å, 0 to 2 Ag at 2.11–2.76 Å, 0 to 1 Mg at 1.96–2.11 Å

3) P1, 671.0 Å³ per formula unit, energy above the lowest 0 meV/atom
   Mg: 4 O at 1.90–2.04 Å
   Ag: 5 O at 2.25–2.61 Å
   Mo: 6 O at 1.69–2.51 Å
   O: 1 to 4 Mo at 1.69–2.51 Å, 0 to 2 Ag at 2.25–2.61 Å, 0 to 1 Mg at 1.90–2.04 Å

4) P1, 652.8 Å³ per formula unit, energy above the lowest 1 meV/atom
   Mg: 6 O at 1.98–2.56 Å
   Ag: 5 O at 2.17–2.72 Å
   Mo: 6 O at 1.69–2.41 Å
   O: 1 to 4 Mo at 1.69–2.41 Å, 0 to 2 Ag at 2.17–2.72 Å, 0 to 1 Mg at 1.98–2.56 Å